## Crystal structures (computed, ±1.2 kcal/mol per atom)

### Na3InTaSi2PO12
Space group Cc (No. 9), 80 atoms in the conventional cell
Cell: a = 15.450 Å, b = 8.977 Å, c = 9.040 Å, β = 125.74 °
Na ×4 at 0.2626 0.2526 0.5098; neighbours 6 O at 2.44–2.67 Å
Na ×4 at 0.1722 0.9087 0.6082; neighbours 8 O at 2.36–2.88 Å
Na ×4 at 0.8247 0.9473 0.8961; neighbours 8 O at 2.37–3.03 Å
Ta ×4 at 0.6056 0.7569 0.6521; neighbours 6 O at 1.94–2.12 Å
In ×4 at 0.3956 0.2521 0.3474; neighbours 6 O at 1.98–2.19 Å
Si ×4 at 0.0007 0.0471 0.2587; neighbours 4 O at 1.58–1.69 Å
Si ×4 at 0.6491 0.0952 0.5343; neighbours 4 O at 1.56–1.67 Å
P ×4 at 0.8471 0.6024 0.9576; neighbours 4 O at 1.50–1.57 Å
O ×4 at 0.3253 0.1318 0.0968; neighbours 1 P at 1.50 Å, 1 In at 2.15 Å, 1 Na at 2.45 Å
O ×4 at 0.4142 0.4592 0.2678; neighbours 1 Si at 1.59 Å, 1 In at 2.07 Å, 2 Na at 2.42–2.79 Å
O ×4 at 0.5418 0.1751 0.4644; neighbours 1 Si at 1.56 Å, 1 In at 1.98 Å, 1 Na at 2.66 Å
O ×4 at 0.6679 0.8721 0.8734; neighbours 1 Si at 1.67 Å, 1 Ta at 1.94 Å, 1 Na at 2.40 Å
O ×4 at 0.5745 0.5774 0.7371; neighbours 1 Si at 1.69 Å, 1 Ta at 1.96 Å, 2 Na at 2.76–2.83 Å
O ×4 at 0.4591 0.8326 0.5244; neighbours 1 P at 1.57 Å, 1 Ta at 1.97 Å, 1 Na at 3.03 Å
O ×4 at 0.2388 0.3319 0.2293; neighbours 1 Si at 1.61 Å, 1 In at 2.12 Å, 3 Na at 2.37–2.45 Å
O ×4 at 0.9338 0.8436 0.5909; neighbours 1 Si at 1.58 Å, 1 In at 2.09 Å, 2 Na at 2.44 Å
O ×4 at 0.3344 0.0611 0.4118; neighbours 1 P at 1.51 Å, 1 In at 2.19 Å, 2 Na at 2.42–2.47 Å
O ×4 at 0.7663 0.6909 0.7799; neighbours 1 P at 1.56 Å, 1 Ta at 2.12 Å, 3 Na at 2.47–2.88 Å
O ×4 at 0.0871 0.1323 0.4526; neighbours 1 Si at 1.64 Å, 1 Ta at 2.00 Å, 2 Na at 2.36–2.67 Å
O ×4 at 0.6492 0.9139 0.5575; neighbours 1 Si at 1.64 Å, 1 Ta at 1.96 Å, 2 Na at 2.50–2.67 Å
Volume 254.4 Å³ per formula unit, formation energy -1238 kcal/mol

### TmFe6Ga6
Space group Immm (No. 71), 26 atoms in the conventional cell
Cell: a = 5.009 Å, b = 8.455 Å, c = 8.618 Å
Tm ×2 at 0.5000 0.5000 0.0000; neighbours 8 Ga at 2.82–2.96 Å, 12 Fe at 3.24–3.27 Å
Ga ×4 at 0.0000 0.3331 0.5000; neighbours 6 Fe at 2.59–2.62 Å, 1 Tm at 2.82 Å, 1 Ga at 2.82 Å
Ga ×4 at 0.5000 0.5000 0.6563; neighbours 6 Fe at 2.56–2.59 Å, 3 Ga at 2.69–2.86 Å, 1 Tm at 2.96 Å
Ga ×4 at 0.0000 0.5000 0.1825; neighbours 6 Fe at 2.52–2.58 Å, 2 Ga at 2.86 Å, 2 Tm at 2.96 Å
Fe ×4 at 0.5000 0.7574 0.5000; neighbours 4 Fe at 2.49 Å, 6 Ga at 2.56–2.62 Å, 2 Tm at 3.24 Å
Fe ×8 at 0.2500 0.2500 0.2500; neighbours 4 Fe at 2.49 Å, 6 Ga at 2.52–2.59 Å, 2 Tm at 3.27 Å
Volume 182.5 Å³ per formula unit, formation energy -97 kcal/mol